Relaxed crystal structures (calculated, ±0.07 eV per atom)

Mg3Bi2Si3O12
Space group Ia-3d (No. 230), 160 atoms in the conventional cell
Cell: a = 12.283 Å
Mg ×24 at 0.6250 0.5000 0.7500; neighbours 8 O at 2.37–2.40 Å
Si ×24 at 0.7500 0.1250 0.0000; neighbours 4 O at 1.65 Å
Bi ×16 at 0.7500 0.2500 0.2500; neighbours 6 O at 2.29 Å
O ×96 at 0.8295 0.5384 0.0642; neighbours 1 Si at 1.65 Å, 1 Bi at 2.29 Å, 2 Mg at 2.37–2.40 Å
Volume 231.6 Å³ per formula unit, formation energy -48.83 eV per formula unit
Same arrangement of atoms: Y3Sc2Ga3O12, Y3Sc2Al3O12, Ca3Y2Si3O12, Y2Ti3Si3O12

EuCd2Sb2
Space group P-3m1 (No. 164), 5 atoms in the conventional cell
Cell: a = 4.684 Å, c = 7.646 Å
Eu ×1 at 0.0000 0.0000 0.0000; neighbours 6 Sb at 3.30 Å, 6 Cd at 3.89 Å, 6 Eu at 4.68 Å
Cd ×2 at 0.6667 0.3333 0.3666; neighbours 4 Sb at 2.85–2.95 Å, 3 Cd at 3.39 Å, 3 Eu at 3.89 Å
Sb ×2 at 0.6667 0.3333 0.7527; neighbours 4 Cd at 2.85–2.95 Å, 3 Eu at 3.30 Å
Volume 145.3 Å³ per formula unit, formation energy -3.13 eV per formula unit
Same arrangement of atoms: ThCu2P2, Mg2SmBi2, SrCd2As2, SrMg2Sb2

Li8PO3
Space group P4/mmm (No. 123), 12 atoms in the conventional cell
Cell: a = 5.029 Å, c = 4.821 Å
Li ×8 at 0.7714 0.7714 0.2585; neighbours 3 O at 2.05–2.13 Å, 1 P at 2.30 Å
P ×1 at 0.5000 0.5000 0.0000; neighbours 8 Li at 2.30 Å
O ×2 at 0.0000 0.5000 0.5000; neighbours 8 Li at 2.13 Å
O ×1 at 0.0000 0.0000 0.0000; neighbours 8 Li at 2.05 Å
Volume 121.9 Å³ per formula unit, formation energy -17.06 eV per formula unit
Same arrangement of atoms: K8PO3, Li8NO3, Na8AsO3, Na8PO3

Nd14Cl32O
Space group R-3 (No. 148), 141 atoms in the conventional cell
Cell: a = 11.573 Å, c = 31.160 Å
Nd ×18 at 0.7740 0.7534 0.5611; neighbours 8 Cl at 2.77–3.02 Å
Nd ×6 at 0.3333 0.6667 0.4084; neighbours 6 Cl at 2.70–2.82 Å
Nd ×18 at 0.4972 0.1341 0.3763; neighbours 1 O at 2.54 Å, 5 Cl at 2.77–3.30 Å
Cl ×18 at 0.7670 0.7539 0.4699; neighbours 3 Nd at 2.84–2.99 Å
Cl ×18 at 0.4832 0.8728 0.4614; neighbours 2 Nd at 2.70–2.82 Å
Cl ×18 at 0.7679 0.1667 0.6168; neighbours 3 Nd at 2.79–3.30 Å
Cl ×18 at 0.7268 0.8511 0.6454; neighbours 3 Nd at 2.77–3.02 Å
Cl ×18 at 0.5103 0.6925 0.5628; neighbours 3 Nd at 2.77–2.80 Å
Cl ×6 at 0.0000 0.0000 0.5871; neighbours 3 Nd at 2.86 Å
O ×3 at 0.6667 0.3333 0.3333; neighbours 6 Nd at 2.54 Å
Volume 1204.8 Å³ per formula unit, formation energy -114.99 eV per formula unit

C10F3
Space group Cc (No. 9), 312 atoms in the conventional cell
Cell: a = 19.537 Å, b = 10.941 Å, c = 19.009 Å, β = 120.33 °
C: neighbours 3 C at 1.36–1.67 Å, 0 to 1 F at 1.35–1.38 Å
F: neighbours 1 C at 1.35–1.38 Å
Volume 146.1 Å³ per formula unit, formation energy -2.88 eV per formula unit

U2Co2In
Space group P4/mbm (No. 127), 10 atoms in the conventional cell
Cell: a = 7.408 Å, c = 3.344 Å
U ×4 at 0.8318 0.3318 0.5000; neighbours 6 Co at 2.68–2.79 Å, 4 In at 3.22 Å, 9 U at 3.34–4.86 Å
In ×2 at 0.5000 0.5000 0.0000; neighbours 4 Co at 2.90 Å, 8 U at 3.22 Å, 2 In at 3.34 Å
Co ×4 at 0.8685 0.6315 0.0000; neighbours 6 U at 2.68–2.79 Å, 3 Co at 2.75–3.34 Å, 2 In at 2.90 Å
Volume 91.8 Å³ per formula unit, formation energy -1.18 eV per formula unit

Lu2PtZn
Space group Fm-3m (No. 225), 16 atoms in the conventional cell
Cell: a = 6.841 Å
Lu ×8 at 0.2500 0.7500 0.7500; neighbours 4 Zn at 2.96 Å, 4 Pt at 2.96 Å, 6 Lu at 3.42 Å
Zn ×4 at 0.0000 0.0000 0.0000; neighbours 8 Lu at 2.96 Å
Pt ×4 at 0.5000 0.5000 0.5000; neighbours 8 Lu at 2.96 Å
Volume 80.0 Å³ per formula unit, formation energy -3.25 eV per formula unit
Same arrangement of atoms: LiBa2Mg, Ba2AuSb, Tb2HgIn, MgTm2Al

KPS3
Space group Immm (No. 71), 20 atoms in the conventional cell
Cell: a = 6.813 Å, b = 8.132 Å, c = 9.044 Å
K ×4 at 0.5000 0.7575 0.5000; neighbours 10 S at 3.38–3.60 Å
P ×4 at 0.0000 0.0000 0.3385; neighbours 4 S at 1.97–2.13 Å
S ×8 at 0.7523 0.0000 0.2265; neighbours 1 P at 1.97 Å, 4 K at 3.38–3.60 Å
S ×4 at 0.0000 0.8091 0.5000; neighbours 2 P at 2.13 Å, 2 K at 3.43 Å
Volume 125.3 Å³ per formula unit, formation energy -3.95 eV per formula unit

LiBiSi2O6 polymorphs (±6 kJ/mol)

1) P-1, 123.4 Å³ per formula unit, relative energy 36.4 kJ/mol; a = 5.379 Å, b = 6.969 Å, c = 7.022 Å, α = 89.7 °, β = 74.4 °, γ = 77.2 °
   Li: 4 O at 1.88–2.09 Å
   Si: 4 O at 1.60–1.64 Å
   Bi: 5 O at 2.09–2.48 Å
   O: 1 to 2 Si at 1.60–1.64 Å, 0 to 1 Li at 1.88–2.09 Å, 0 to 2 Bi at 2.09–2.48 Å
2) C2/c, 114.3 Å³ per formula unit, relative energy 0.0 kJ/mol; a = 9.967 Å, b = 9.118 Å, c = 5.222 Å, β = 105.6 °
   Li: 6 O at 2.07–2.20 Å
   Si: 4 O at 1.60–1.66 Å
   Bi: 6 O at 2.13–2.91 Å
   O: 1 to 2 Si at 1.60–1.66 Å, 0 to 2 Li at 2.07–2.20 Å, 1 Bi at 2.13–2.91 Å

Relaxed crystal structures (±0.03 eV/atom)

LiBi3Si2O9
Space group P2_1/c (No. 14), 60 atoms in the conventional cell
Cell: a = 7.560 Å, b = 10.567 Å, c = 10.678 Å, β = 91.86 °
Li ×4 at 0.3629 0.4622 0.1565
Si ×4 at 0.3193 0.1300 0.2031
Si ×4 at 0.1089 0.6342 0.3119
Bi ×4 at 0.3744 0.8024 0.0935
Bi ×4 at 0.1735 0.9427 0.4005
Bi ×4 at 0.1412 0.2999 0.4200
O ×4 at 0.3832 0.9986 0.2697
O ×4 at 0.3689 0.6162 0.0299
O ×4 at 0.3950 0.2535 0.2773
O ×4 at 0.3437 0.1323 0.0536
O ×4 at 0.1983 0.5031 0.2839
O ×4 at 0.1733 0.3832 0.0017
O ×4 at 0.1845 0.7540 0.2316
O ×4 at 0.1078 0.6760 0.4595
O ×4 at 0.1048 0.1334 0.2303
Volume 213.1 Å³ per formula unit, formation energy -2.073 eV/atom

LiBiSiO4
Space group R-3 (No. 148), 126 atoms in the conventional cell
Cell: a = 13.308 Å, c = 10.911 Å
Li ×18 at 0.8163 0.7835 0.2204
Si ×18 at 0.5442 0.6866 0.6010
Bi ×18 at 0.8501 0.7945 0.6099
O ×18 at 0.5437 0.7638 0.7195
O ×18 at 0.6559 0.6706 0.6017
O ×18 at 0.2147 0.4697 0.4786
O ×18 at 0.8947 0.8335 0.3867
Volume 93.0 Å³ per formula unit, formation energy -2.262 eV/atom

Li3BiSiO5
Space group Pna2_1 (No. 33), 40 atoms in the conventional cell
Cell: a = 5.391 Å, b = 16.271 Å, c = 5.228 Å
Li ×4 at 0.6580 0.0783 0.9942
Li ×4 at 0.3255 0.4836 0.5123
Li ×4 at 0.2933 0.3055 0.4868
Si ×4 at 0.1677 0.5928 0.0032
Bi ×4 at 0.1715 0.1824 0.0413
O ×4 at 0.2857 0.3114 0.1132
O ×4 at 0.4006 0.8910 0.1312
O ×4 at 0.3356 0.5257 0.1493
O ×4 at 0.3200 0.6835 0.9662
O ×4 at 0.3541 0.0686 0.1974
Volume 114.7 Å³ per formula unit, formation energy -2.277 eV/atom

LiBiSi3O8
Space group Cc (No. 9), 104 atoms in the conventional cell
Cell: a = 8.452 Å, b = 12.719 Å, c = 12.892 Å, β = 102.65 °
Li ×4 at 0.2646 0.8624 0.8148
Li ×4 at 0.8719 0.0595 0.6195
Si ×4 at 0.7678 0.1300 0.8429
Si ×4 at 0.1212 0.0534 0.8785
Si ×4 at 0.6349 0.9125 0.8946
Si ×4 at 0.3627 0.9123 0.5979
Si ×4 at 0.7318 0.8532 0.6764
Si ×4 at 0.2284 0.1125 0.6639
Bi ×4 at 0.5892 0.2213 0.5911
Bi ×4 at 0.4955 0.2978 0.9324
O ×4 at 0.4648 0.6237 0.8857
O ×4 at 0.4550 0.8925 0.8980
O ×4 at 0.2613 0.8395 0.6626
O ×4 at 0.7242 0.1256 0.7134
O ×4 at 0.7065 0.2382 0.8847
O ×4 at 0.6863 0.0346 0.8940
O ×4 at 0.0834 0.9302 0.8683
O ×4 at 0.8613 0.9229 0.6422
O ×4 at 0.3697 0.0336 0.6407
O ×4 at 0.2666 0.9085 0.4751
O ×4 at 0.7448 0.1454 0.5027
O ×4 at 0.2998 0.2306 0.6694
O ×4 at 0.1860 0.0833 0.7743
O ×4 at 0.7130 0.8581 0.8005
O ×4 at 0.5433 0.8637 0.6038
O ×4 at 0.5665 0.6101 0.5726
Volume 169.0 Å³ per formula unit, formation energy -2.654 eV/atom

Li3BiSi2O7
Space group P1 (No. 1), 78 atoms in the conventional cell
Cell: a = 8.768 Å, b = 8.786 Å, c = 13.868 Å, α = 89.61 °, β = 88.63 °, γ = 60.69 °
Li: neighbours 3 to 4 O at 1.79–2.30 Å
Si: neighbours 4 O at 1.59–1.70 Å
Bi: neighbours 5 to 6 O at 2.12–2.77 Å
O: neighbours 1 to 2 Si at 1.59–1.70 Å, 0 to 3 Li at 1.79–2.30 Å, 0 to 1 Bi at 2.12–2.77 Å
Volume 155.2 Å³ per formula unit, formation energy -2.506 eV/atom

LiBiSiO4
Space group P2_1/c (No. 14), 28 atoms in the conventional cell
Cell: a = 5.656 Å, b = 6.705 Å, c = 11.184 Å, β = 116.93 °
Li ×4 at 0.1034 0.3607 0.9568
Si ×4 at 0.2977 0.6851 0.8559
Bi ×4 at 0.4610 0.6850 0.6308
O ×4 at 0.4236 0.2943 0.5408
O ×4 at 0.1759 0.8026 0.7144
O ×4 at 0.3497 0.4618 0.8183
O ×4 at 0.1411 0.6794 0.9504
Volume 94.5 Å³ per formula unit, formation energy -2.227 eV/atom

Bi2SiO5 polymorphs (±1.2 kcal/mol)

1) Cmc2_1, 109.1 Å³ per formula unit, energy above the lowest 0.0 kcal/mol
   Si: 4 O at 1.61–1.66 Å
   Bi: 6 O at 2.14–2.55 Å
   O: 4 Bi at 2.14–2.55 Å
   O: 1 Si at 1.61 Å, 2 Bi at 2.43–2.52 Å
   O: 2 Si at 1.65 Å

2) P2_1/c, 123.6 Å³ per formula unit, energy above the lowest 5.0 kcal/mol
   Si: 4 O at 1.62–1.64 Å
   Bi: 5 O at 2.10–2.79 Å
   Bi: 5 O at 2.09–2.59 Å
   O: 3 Bi at 2.12–2.30 Å
   O: 1 Si at 1.62 Å, 1 Bi at 2.13 Å
   O: 1 Si at 1.63 Å, 2 Bi at 2.28–2.58 Å
   O: 1 Si at 1.64 Å, 2 Bi at 2.10–2.59 Å
   O: 1 Si at 1.64 Å, 2 Bi at 2.09–2.79 Å

Mg6BiSiO8 polymorphs (±7 meV/atom)

a) P1, 179.5 Å³ per formula unit, energy above the lowest 10 meV/atom; a = 4.127 Å, b = 4.174 Å, c = 10.590 Å, α = 89.8 °, β = 79.8 °, γ = 89.8 °
   Mg: 5 to 6 O at 1.97–2.21 Å
   Si: 3 O at 1.63–1.75 Å
   Bi: 4 O at 2.29–2.81 Å
   O: 0 to 1 Si at 1.63–1.75 Å, 1 to 6 Mg at 1.97–2.21 Å, 0 to 2 Bi at 2.29–2.81 Å
b) Amm2, 190.5 Å³ per formula unit, energy above the lowest 0 meV/atom; a = 7.517 Å, b = 6.869 Å, c = 7.380 Å
   Mg: 4 to 6 O at 1.96–2.23 Å
   Si: 4 O at 1.64 Å
   Bi: 4 O at 2.48–2.62 Å
   O: 0 to 1 Si at 1.64 Å, 3 to 4 Mg at 1.96–2.23 Å, 0 to 2 Bi at 2.48–2.62 Å

Li4Bi2Si4O13 polymorphs (±15 kJ/mol)

1) P-1, 291.1 Å³ per formula unit, relative energy 50.8 kJ/mol; a = 6.890 Å, b = 9.218 Å, c = 10.248 Å, α = 115.2 °, β = 92.6 °, γ = 96.5 °
   Li: 3 to 4 O at 1.83–2.23 Å
   Si: 4 O at 1.57–1.73 Å
   Bi: 5 to 6 O at 2.11–2.69 Å
   O: 1 to 2 Si at 1.57–1.73 Å, 0 to 3 Li at 1.83–2.23 Å, 0 to 2 Bi at 2.11–2.69 Å
2) Pna2_1, 301.3 Å³ per formula unit, relative energy 0.0 kJ/mol; a = 15.938 Å, b = 5.215 Å, c = 14.502 Å
   Li: 3 to 4 O at 1.81–2.10 Å
   Si: 4 O at 1.59–1.67 Å
   Bi: 6 O at 2.13–2.79 Å
   O: 1 to 2 Si at 1.59–1.67 Å, 0 to 2 Li at 1.81–2.10 Å, 0 to 2 Bi at 2.13–2.79 Å

Relaxed crystal structures (±0.7 kcal/mol per atom)

### Mg3Bi2Si4O14
Space group Cc (No. 9), 92 atoms in the conventional cell
Cell: a = 16.204 Å, b = 8.708 Å, c = 10.572 Å, β = 124.18 °
Mg ×4 at 0.1620 0.8155 0.8990
Mg ×4 at 0.8524 0.8513 0.6247
Mg ×4 at 0.9922 0.4484 0.2535
Si ×4 at 0.8130 0.7329 0.3031
Si ×4 at 0.3756 0.1005 0.8802
Si ×4 at 0.6897 0.2184 0.2002
Si ×4 at 0.6192 0.9036 0.1267
Bi ×4 at 0.9946 0.8041 0.2230
Bi ×4 at 0.5365 0.5575 0.0364
O ×4 at 0.0713 0.6902 0.7078
O ×4 at 0.9177 0.0186 0.5680
O ×4 at 0.0506 0.4345 0.9478
O ×4 at 0.0889 0.1770 0.6295
O ×4 at 0.7770 0.3086 0.3489
O ×4 at 0.3960 0.6433 0.8230
O ×4 at 0.2072 0.7134 0.6504
O ×4 at 0.1672 0.4480 0.7424
O ×4 at 0.0742 0.0098 0.3760
O ×4 at 0.7172 0.1913 0.0792
O ×4 at 0.8383 0.5593 0.2762
O ×4 at 0.7987 0.7240 0.4408
O ×4 at 0.9409 0.5728 0.0624
O ×4 at 0.9205 0.7002 0.8008
Volume 308.5 Å³ per formula unit, formation energy -1385 kcal/mol

### Mg6BiSiO8
Space group Amm2 (No. 38), 32 atoms in the conventional cell
Cell: a = 7.517 Å, b = 6.869 Å, c = 7.380 Å
Mg ×2 at 0.5000 0.5000 0.8929
Mg ×2 at 0.0000 0.5000 0.9137
Mg ×8 at 0.7480 0.2734 0.1957
Si ×2 at 0.5000 0.5000 0.4903
Bi ×2 at 0.0000 0.5000 0.4361
O ×4 at 0.6589 0.5000 0.6427
O ×4 at 0.7402 0.5000 0.0276
O ×4 at 0.5000 0.8075 0.8584
O ×4 at 0.0000 0.7026 0.7136
Volume 190.5 Å³ per formula unit, formation energy -944 kcal/mol

MgBiSnO4 polymorphs (±5 kJ/mol)

a) Cm, 94.5 Å³ per formula unit, relative energy 0.0 kJ/mol; a = 15.530 Å, b = 3.162 Å, c = 3.960 Å, β = 103.5 °
   Mg (0.112, 0.500, 0.608): 6 O at 2.04–2.20 Å
   Sn (0.237, 0.000, 0.222): 6 O at 2.01–2.10 Å
   Bi (0.941, 0.000, 0.013): 3 O at 2.13–2.60 Å
   O (0.326, 0.500, 0.299): 2 Sn at 2.08 Å, 1 Bi at 2.33 Å
   O (0.213, 0.000, 0.700): 2 Sn at 2.01 Å, 2 Mg at 2.20 Å
   O (0.145, 0.500, 0.137): 2 Mg at 2.04 Å, 2 Sn at 2.10 Å
   O (0.026, 0.000, 0.521): 2 Mg at 2.05 Å, 2 Bi at 2.13–2.60 Å
b) Cm, 106.3 Å³ per formula unit, relative energy 170.0 kJ/mol; a = 10.274 Å, b = 4.079 Å, c = 5.864 Å, β = 120.1 °
   Mg (0.024, 0.500, 0.600): 5 O at 1.97–2.11 Å
   Sn (0.263, 0.500, 0.285): 5 O at 2.04–2.15 Å
   Bi (0.427, 0.500, 0.934): 4 O at 2.17–2.27 Å
   O (0.484, 0.500, 0.619): 2 Mg at 2.10 Å, 1 Sn at 2.13 Å, 1 Bi at 2.19 Å
   O (0.307, 0.000, 0.269): 1 Mg at 2.10 Å, 2 Sn at 2.10 Å
   O (0.209, 0.500, 0.576): 1 Mg at 1.97 Å, 1 Sn at 2.04 Å, 1 Bi at 2.17 Å
   O (0.034, 0.500, 0.967): 1 Mg at 2.11 Å, 1 Sn at 2.15 Å, 2 Bi at 2.27 Å
c) Cm, 114.1 Å³ per formula unit, relative energy 264.8 kJ/mol; a = 13.616 Å, b = 4.080 Å, c = 4.288 Å, β = 106.6 °
   Mg (0.696, 0.000, 0.172): 5 O at 1.95–2.19 Å
   Sn (0.692, 0.500, 0.669): 5 O at 2.00–2.15 Å
   Bi (0.979, 0.000, 0.973): 4 O at 2.22–2.30 Å
   O (0.539, 0.500, 0.530): 1 Sn at 2.00 Å, 2 Bi at 2.27–2.30 Å
   O (0.729, 0.000, 0.702): 2 Sn at 2.10 Å, 2 Mg at 2.18 Å
   O (0.709, 0.500, 0.184): 2 Mg at 2.05 Å, 2 Sn at 2.15 Å
   O (0.546, 0.000, 0.036): 1 Mg at 1.95 Å, 2 Bi at 2.22 Å